## Li2CuGe polymorphs (computed, from a machine-learned potential, ±3 kJ/mol)

1) F-43m, 51.7 Å³ per formula unit, energy above the lowest 0.0 kJ/mol
   Li: 4 Li at 2.56 Å, 4 Ge at 2.56 Å, 6 Cu at 2.96 Å
   Li: 4 Cu at 2.56 Å, 4 Li at 2.56 Å, 6 Ge at 2.96 Å
   Cu: 4 Ge at 2.56 Å, 10 Li at 2.56–2.96 Å
   Ge: 10 Li at 2.56–2.96 Å, 4 Cu at 2.56 Å
2) R3m, 65.3 Å³ per formula unit, energy above the lowest 197.7 kJ/mol
   Li: 1 Ge at 2.59 Å, 9 Li at 2.80–3.00 Å
   Li: 3 Cu at 2.64 Å, 9 Li at 2.80–3.00 Å
   Cu: 1 Ge at 2.44 Å, 3 Li at 2.64 Å, 6 Cu at 2.80 Å
   Ge: 1 Cu at 2.44 Å, 1 Li at 2.59 Å, 6 Ge at 2.80 Å